Crystal structure (computed, ±0.03 eV/atom)

CaTaNO2
Space group Pmc2_1 (No. 26), 20 atoms in the conventional cell
Cell: a = 7.766 Å, b = 5.552 Å, c = 5.662 Å
Ca ×2; neighbours 4 O at 2.32–2.72 Å, 4 N at 2.49–2.58 Å
Ca ×2; neighbours 7 O at 2.33–3.11 Å, 2 N at 2.81 Å
Ta ×4; neighbours 2 N at 1.89–2.05 Å, 4 O at 2.01–2.22 Å
N ×4; neighbours 2 Ta at 1.89–2.05 Å, 3 Ca at 2.49–2.81 Å
O ×2; neighbours 2 Ta at 2.01 Å, 3 Ca at 2.42–3.11 Å
O ×4; neighbours 2 Ta at 2.01–2.22 Å, 3 Ca at 2.33–2.72 Å
O ×2; neighbours 2 Ta at 2.02 Å, 2 Ca at 2.32–2.43 Å
Volume 61.0 Å³ per formula unit, formation energy -2.622 eV/atom